Relaxed crystal structure (calculated, ±0.05 eV per atom)

ScPd2Au
Space group I4/mmm (No. 139), 8 atoms in the conventional cell
Cell: a = 4.068 Å, c = 7.748 Å
Sc ×2 at 0.5000 0.5000 0.5000; neighbours 8 Pd at 2.81 Å, 4 Au at 2.88 Å, 4 Sc at 4.07 Å
Pd ×4 at 0.0000 0.5000 0.2500; neighbours 4 Au at 2.81 Å, 4 Sc at 2.81 Å, 4 Pd at 2.88 Å
Au ×2 at 0.0000 0.0000 0.5000; neighbours 8 Pd at 2.81 Å, 4 Sc at 2.88 Å
Volume 64.1 Å³ per formula unit, formation energy -3.34 eV per formula unit
Same arrangement of atoms: NaPd2Ag

---

Relaxed crystal structures (±0.07 eV per atom)

### Tm2PdAu
Space group Fm-3m (No. 225), 16 atoms in the conventional cell
Cell: a = 6.934 Å
Tm ×8 at 0.2500 0.2500 0.7500; neighbours 4 Au at 3.00 Å, 4 Pd at 3.00 Å, 6 Tm at 3.47 Å
Pd ×4 at 0.5000 0.0000 0.0000; neighbours 8 Tm at 3.00 Å
Au ×4 at 0.0000 0.0000 0.0000; neighbours 8 Tm at 3.00 Å
Volume 83.4 Å³ per formula unit, formation energy -3.58 eV per formula unit

### U2Pd5Au5
Space group Cm (No. 8), 24 atoms in the conventional cell
Cell: a = 9.250 Å, b = 5.322 Å, c = 9.228 Å, β = 109.09 °
U ×2 at 0.9962 0.0000 0.0024; neighbours 10 Pd at 3.06–3.32 Å, 6 Au at 3.11–3.15 Å
U ×2 at 0.9976 0.5000 0.4991; neighbours 9 Au at 3.11–3.16 Å, 7 Pd at 3.13–3.30 Å
Pd ×2 at 0.6879 0.0000 0.0624; neighbours 4 Au at 2.64 Å, 5 Pd at 2.67–3.13 Å, 3 U at 3.08–3.14 Å
Pd ×2 at 0.9376 0.5000 0.8144; neighbours 5 Au at 2.67 Å, 4 Pd at 2.67–3.13 Å, 3 U at 3.13 Å
Pd ×2 at 0.9381 0.0000 0.3106; neighbours 5 Au at 2.66–2.70 Å, 4 Pd at 2.67–3.14 Å, 3 U at 3.06–3.13 Å
Pd ×2 at 0.8756 0.0000 0.6249; neighbours 9 Au at 3.12–3.15 Å, 3 Pd at 3.13 Å, 4 U at 3.25–3.30 Å
Pd ×2 at 0.8762 0.5000 0.1246; neighbours 6 Pd at 3.10–3.13 Å, 6 Au at 3.11–3.13 Å, 4 U at 3.23–3.32 Å
Au ×4 at 0.6875 0.7492 0.8143; neighbours 6 Pd at 2.65–3.14 Å, 3 Au at 2.65–2.67 Å, 3 U at 3.12–3.16 Å
Au ×4 at 0.6888 0.2484 0.3097; neighbours 6 Pd at 2.64–3.15 Å, 3 Au at 2.64–2.70 Å, 3 U at 3.11–3.15 Å
Au ×2 at 0.6884 0.5000 0.5634; neighbours 4 Au at 2.67–2.70 Å, 5 Pd at 2.68–3.12 Å, 3 U at 3.11–3.14 Å
Volume 214.7 Å³ per formula unit, formation energy -4.68 eV per formula unit

### Y2PdAu
Space group Fm-3m (No. 225), 16 atoms in the conventional cell
Cell: a = 7.029 Å
Y ×8 at 0.7500 0.7500 0.2500; neighbours 4 Au at 3.04 Å, 4 Pd at 3.04 Å, 6 Y at 3.51 Å
Pd ×4 at 0.0000 0.0000 0.5000; neighbours 8 Y at 3.04 Å
Au ×4 at 0.0000 0.0000 0.0000; neighbours 8 Y at 3.04 Å
Volume 86.8 Å³ per formula unit, formation energy -3.45 eV per formula unit

### PdAuZn2
Space group Fm-3m (No. 225), 16 atoms in the conventional cell
Cell: a = 6.147 Å
Zn ×8 at 0.7500 0.2500 0.7500; neighbours 4 Pd at 2.66 Å, 4 Au at 2.66 Å
Pd ×4 at 0.0000 0.0000 0.0000; neighbours 8 Zn at 2.66 Å, 6 Au at 3.07 Å
Au ×4 at 0.5000 0.5000 0.5000; neighbours 8 Zn at 2.66 Å, 6 Pd at 3.07 Å
Volume 58.1 Å³ per formula unit, formation energy -1.85 eV per formula unit

### ZrPdAu2
Space group I-4m2 (No. 119), 8 atoms in the conventional cell
Cell: a = 4.084 Å, c = 8.111 Å
Zr ×2 at 0.0000 0.0000 0.5000; neighbours 8 Au at 2.88 Å, 4 Pd at 2.88 Å, 4 Zr at 4.08 Å
Pd ×2 at 0.5000 0.0000 0.7500; neighbours 8 Au at 2.88 Å, 4 Zr at 2.88 Å
Au ×2 at 0.5000 0.5000 0.5000; neighbours 4 Pd at 2.88 Å, 4 Au at 2.88 Å, 4 Zr at 2.89 Å
Au ×2 at 0.0000 0.5000 0.7500; neighbours 4 Au at 2.88 Å, 4 Zr at 2.88 Å, 4 Pd at 2.89 Å
Volume 67.7 Å³ per formula unit, formation energy -2.40 eV per formula unit

### Pm3Au
Space group I4/mmm (No. 139), 8 atoms in the conventional cell
Cell: a = 4.566 Å, c = 10.038 Å
Pm ×4 at 0.0000 0.5000 0.2500; neighbours 12 Pm at 3.23–4.57 Å, 4 Au at 3.39 Å
Pm ×2 at 0.5000 0.5000 0.0000; neighbours 4 Au at 3.23 Å, 12 Pm at 3.39–4.57 Å
Au ×2 at 0.5000 0.5000 0.5000; neighbours 12 Pm at 3.23–3.39 Å
Volume 104.6 Å³ per formula unit, formation energy -0.95 eV per formula unit

### Pm2RuAu
Space group Fm-3m (No. 225), 16 atoms in the conventional cell
Cell: a = 7.064 Å
Pm ×8 at 0.7500 0.2500 0.2500; neighbours 4 Au at 3.06 Å, 4 Ru at 3.06 Å, 6 Pm at 3.53 Å
Ru ×4 at 0.5000 0.5000 0.5000; neighbours 8 Pm at 3.06 Å
Au ×4 at 0.0000 0.0000 0.0000; neighbours 8 Pm at 3.06 Å
Volume 88.1 Å³ per formula unit, formation energy -1.87 eV per formula unit

### PmAu2Sb
Space group Fm-3m (No. 225), 16 atoms in the conventional cell
Cell: a = 7.054 Å
Pm ×4 at 0.0000 0.0000 0.0000; neighbours 8 Au at 3.05 Å, 6 Sb at 3.53 Å
Sb ×4 at 0.5000 0.5000 0.5000; neighbours 8 Au at 3.05 Å, 6 Pm at 3.53 Å
Au ×8 at 0.2500 0.2500 0.7500; neighbours 4 Sb at 3.05 Å, 4 Pm at 3.05 Å
Volume 87.8 Å³ per formula unit, formation energy -2.45 eV per formula unit